Relaxed crystal structures (calculated, ±0.7 kcal/mol per atom)

Fe5TiP6O24
Space group R3 (No. 146), 108 atoms in the conventional cell
Cell: a = 8.524 Å, c = 20.215 Å
Ti ×3 at 0.6667 0.3333 0.1897; neighbours 6 O at 1.85–2.01 Å
Fe ×3 at 0.6667 0.3333 0.3344; neighbours 6 O at 2.13–2.15 Å
Fe ×3 at 0.6667 0.3333 0.6872; neighbours 6 O at 1.90–2.12 Å
Fe ×3 at 0.6667 0.3333 0.8344; neighbours 6 O at 2.05 Å
Fe ×3 at 0.6667 0.3333 0.4773; neighbours 6 O at 1.90–2.05 Å
Fe ×3 at 0.6667 0.3333 0.9794; neighbours 6 O at 1.90–2.09 Å
P ×9 at 0.2978 0.2954 0.7503; neighbours 4 O at 1.50–1.55 Å
P ×9 at 0.3345 0.9630 0.9155; neighbours 4 O at 1.50–1.56 Å
O ×9 at 0.4768 0.3488 0.0223; neighbours 1 P at 1.50 Å, 1 Fe at 1.90 Å
O ×9 at 0.3237 0.4851 0.7418; neighbours 1 P at 1.53 Å, 2 Fe at 2.05–2.13 Å
O ×9 at 0.8502 0.5275 0.1444; neighbours 1 P at 1.54 Å, 1 Ti at 1.85 Å
O ×9 at 0.4846 0.3113 0.7633; neighbours 1 P at 1.55 Å, 2 Fe at 2.05–2.12 Å
O ×9 at 0.3212 0.8576 0.8543; neighbours 1 P at 1.50 Å, 1 Fe at 1.90 Å
O ×9 at 0.1708 0.9938 0.9238; neighbours 1 P at 1.55 Å, 1 Ti at 2.01 Å, 1 Fe at 2.15 Å
O ×9 at 0.5049 0.1534 0.9055; neighbours 1 P at 1.56 Å, 2 Fe at 2.05–2.09 Å
O ×9 at 0.4649 0.1375 0.6447; neighbours 1 P at 1.51 Å, 1 Fe at 1.90 Å
Volume 424.0 Å³ per formula unit, formation energy −1931 kcal/mol

FeTi4P6O24
Space group R32 (No. 155), 210 atoms in the conventional cell
Cell: a = 8.514 Å, c = 41.662 Å
Ti ×6 at 0.0000 0.0000 0.3038; neighbours 6 O at 1.89–1.94 Å
Ti ×6 at 0.3333 0.6667 0.1106; neighbours 6 O at 1.90–1.95 Å
Ti ×6 at 0.6667 0.3333 0.2806; neighbours 6 O at 1.85–2.04 Å
Ti ×6 at 0.0000 0.0000 0.1948; neighbours 6 O at 1.85–2.03 Å
Fe ×6 at 0.0000 0.0000 0.1245; neighbours 6 O at 2.15–2.17 Å
P ×18 at 0.2934 0.0082 0.2478; neighbours 4 O at 1.50–1.54 Å
P ×9 at 0.0456 0.6667 0.1667; neighbours 4 O at 1.51–1.55 Å
P ×9 at 0.7100 0.0000 0.0000; neighbours 4 O at 1.50–1.54 Å
O ×18 at 0.0220 0.8349 0.1620; neighbours 1 P at 1.55 Å, 1 Ti at 2.03 Å, 1 Fe at 2.17 Å
O ×18 at 0.6935 0.1672 0.0031; neighbours 1 P at 1.50 Å, 1 Ti at 1.89 Å
O ×18 at 0.1446 0.4833 0.0854; neighbours 1 P at 1.52 Å, 1 Ti at 1.90 Å
O ×18 at 0.8138 0.2911 0.2465; neighbours 1 P at 1.54 Å, 1 Ti at 2.04 Å, 1 Fe at 2.15 Å
O ×18 at 0.1714 0.1968 0.0297; neighbours 1 P at 1.54 Å, 1 Ti at 1.85 Å
O ×18 at 0.6786 0.5266 0.1161; neighbours 1 P at 1.54 Å, 1 Ti at 1.85 Å
O ×18 at 0.6660 0.5195 0.0562; neighbours 1 P at 1.50 Å, 1 Ti at 1.94 Å
O ×18 at 0.5133 0.8634 0.1369; neighbours 1 P at 1.51 Å, 1 Ti at 1.95 Å
Volume 435.9 Å³ per formula unit, formation energy −2219 kcal/mol

Fe3TiP6O24
Space group P1 (No. 1), 34 atoms in the conventional cell
Cell: a = 8.014 Å, b = 8.015 Å, c = 8.534 Å, α = 62.49 °, β = 89.96 °, γ = 60.37 °
Ti ×1 at 0.1395 0.7240 0.4161; neighbours 6 O at 1.90–1.96 Å
Fe ×1 at 0.8577 0.2809 0.5782; neighbours 6 O at 1.87–2.00 Å
Fe ×1 at 0.6503 0.6971 0.9533; neighbours 6 O at 1.81–1.89 Å
Fe ×1 at 0.3463 0.3054 0.0433; neighbours 6 O at 1.82–1.89 Å
P ×1 at 0.2581 0.7820 0.7568; neighbours 4 O at 1.49–1.58 Å
P ×1 at 0.9632 0.5005 0.7524; neighbours 4 O at 1.51–1.57 Å
P ×1 at 0.5351 0.2119 0.7505; neighbours 4 O at 1.51–1.57 Å
P ×1 at 0.4665 0.7963 0.2434; neighbours 4 O at 1.50–1.58 Å
P ×1 at 0.0343 0.4921 0.2474; neighbours 4 O at 1.51–1.56 Å
P ×1 at 0.7384 0.2229 0.2474; neighbours 4 O at 1.51–1.57 Å
O ×1 at 0.7869 0.3872 0.0990; neighbours 1 P at 1.57 Å, 1 Fe at 1.84 Å
O ×1 at 0.4781 0.7352 0.0901; neighbours 1 P at 1.58 Å, 1 Fe at 1.81 Å
O ×1 at 0.1243 0.9974 0.7508; neighbours 1 P at 1.49 Å, 1 Fe at 2.00 Å
O ×1 at 0.8230 0.6882 0.1018; neighbours 1 P at 1.56 Å, 1 Fe at 1.83 Å
O ×1 at 0.4826 0.6945 0.8066; neighbours 1 P at 1.55 Å, 1 Fe at 1.85 Å
O ×1 at 0.2116 0.7994 0.5756; neighbours 1 P at 1.52 Å, 1 Ti at 1.91 Å
O ×1 at 0.8771 0.3734 0.7415; neighbours 1 P at 1.52 Å, 1 Fe at 1.89 Å
O ×1 at 0.8279 0.6648 0.8101; neighbours 1 P at 1.53 Å, 1 Fe at 1.87 Å
O ×1 at 0.5121 0.0159 0.8043; neighbours 1 P at 1.53 Å, 1 Fe at 1.89 Å
O ×1 at 0.6260 0.5963 0.4213; neighbours 1 P at 1.50 Å, 1 Fe at 1.97 Å
O ×1 at 0.2566 0.8624 0.2551; neighbours 1 P at 1.51 Å, 1 Ti at 1.90 Å
O ×1 at 0.0164 0.3497 0.4332; neighbours 1 P at 1.53 Å, 1 Fe at 1.87 Å
O ×1 at 0.9891 0.6337 0.5710; neighbours 1 P at 1.51 Å, 1 Ti at 1.92 Å
O ×1 at 0.7493 0.1392 0.7430; neighbours 1 P at 1.53 Å, 1 Fe at 1.88 Å
O ×1 at 0.3790 0.4159 0.5698; neighbours 1 P at 1.51 Å, 1 Ti at 1.96 Å
O ×1 at 0.4931 0.9909 0.1866; neighbours 1 P at 1.53 Å, 1 Fe at 1.86 Å
O ×1 at 0.1713 0.3270 0.1911; neighbours 1 P at 1.53 Å, 1 Fe at 1.88 Å
O ×1 at 0.1167 0.6193 0.2621; neighbours 1 P at 1.51 Å, 1 Ti at 1.91 Å
O ×1 at 0.7824 0.1976 0.4336; neighbours 1 P at 1.52 Å, 1 Fe at 1.87 Å
O ×1 at 0.5184 0.3038 0.1954; neighbours 1 P at 1.53 Å, 1 Fe at 1.89 Å
O ×1 at 0.1755 0.3065 0.8996; neighbours 1 P at 1.57 Å, 1 Fe at 1.83 Å
O ×1 at 0.8818 0.0011 0.2616; neighbours 1 P at 1.51 Å, 1 Ti at 1.92 Å
O ×1 at 0.5179 0.2756 0.9012; neighbours 1 P at 1.57 Å, 1 Fe at 1.83 Å
O ×1 at 0.2134 0.6120 0.9068; neighbours 1 P at 1.58 Å, 1 Fe at 1.82 Å
Volume 403.7 Å³ per formula unit, formation energy −1589 kcal/mol

Fe2Ti3VP6O24
Space group R3 (No. 146), 108 atoms in the conventional cell
Cell: a = 8.557 Å, c = 20.508 Å
Ti ×3 at 0.0000 0.0000 0.6462; neighbours 6 O at 1.86–2.02 Å
Ti ×3 at 0.0000 0.0000 0.8589; neighbours 6 O at 1.96–2.08 Å
Ti ×3 at 0.0000 0.0000 0.3546; neighbours 6 O at 1.84–2.03 Å
V ×3 at 0.0000 0.0000 0.1401; neighbours 6 O at 1.95–2.02 Å
Fe ×3 at 0.0000 0.0000 0.9992; neighbours 6 O at 2.16 Å
Fe ×3 at 0.0000 0.0000 0.5003; neighbours 6 O at 2.17–2.19 Å
P ×9 at 0.6716 0.6283 0.5823; neighbours 4 O at 1.50–1.55 Å
P ×9 at 0.0385 0.6673 0.4183; neighbours 4 O at 1.50–1.54 Å
O ×9 at 0.8066 0.8223 0.3093; neighbours 1 P at 1.54 Å, 1 Ti at 1.84 Å
O ×9 at 0.5025 0.6438 0.5928; neighbours 1 P at 1.53 Å, 1 Ti at 2.08 Å, 1 Fe at 2.16 Å
O ×9 at 0.6708 0.5319 0.5214; neighbours 1 P at 1.50 Å, 1 V at 1.95 Å
O ×9 at 0.8374 0.8209 0.5784; neighbours 1 P at 1.55 Å, 1 Ti at 2.02 Å, 1 Fe at 2.17 Å
O ×9 at 0.1320 0.6656 0.4798; neighbours 1 P at 1.50 Å, 1 Ti at 1.96 Å
O ×9 at 0.8536 0.4982 0.4079; neighbours 1 P at 1.53 Å, 1 V at 2.02 Å, 1 Fe at 2.16 Å
O ×9 at 0.0131 0.8335 0.4220; neighbours 1 P at 1.54 Å, 1 Ti at 2.03 Å, 1 Fe at 2.19 Å
O ×9 at 0.9888 0.8064 0.6911; neighbours 1 P at 1.54 Å, 1 Ti at 1.86 Å
Volume 433.2 Å³ per formula unit, formation energy −2187 kcal/mol


Fe2Ti3ZP6O24 in R3 (No. 146): Z = V, Cr, Mn, Co and Ni (±3 kJ/mol per atom)

| compound | a (Å) | c (Å) | volume per formula unit (Å³) | formation energy (kJ/mol) |
| --- | --- | --- | --- | --- |
| Fe2Ti3VP6O24 | 8.557 | 20.508 | 433.2 | -9149 |
| Fe2Ti3CrP6O24 | 8.536 | 20.474 | 430.7 | -9087 |
| Fe2Ti3MnP6O24 | 8.573 | 20.471 | 434.3 | -9075 |
| Fe2Ti3CoP6O24 | 8.541 | 20.450 | 430.6 | -8902 |
| Fe2Ti3NiP6O24 | 8.525 | 20.433 | 428.7 | -8894 |


Crystal structures of FeTi2O5 (±5 kJ/mol)

1) Cmcm, 91.3 Å³ per formula unit, energy above the lowest 0.0 kJ/mol
   Ti: 6 O at 1.80–2.16 Å
   Fe: 6 O at 2.00–2.25 Å
   O: 2 to 3 Ti at 1.80–2.16 Å, 1 to 2 Fe at 2.00–2.25 Å
2) P2_1/m, 91.7 Å³ per formula unit, energy above the lowest 15.0 kJ/mol
   Ti: 6 O at 1.77–2.26 Å
   Fe: 6 O at 1.94–2.48 Å
   O: 1 to 4 Ti at 1.77–2.26 Å, 0 to 3 Fe at 1.94–2.48 Å
3) P2_1, 91.3 Å³ per formula unit, energy above the lowest 7.7 kJ/mol
   Ti: 6 O at 1.80–2.25 Å
   Fe: 6 O at 1.98–2.30 Å
   O: 2 to 3 Ti at 1.80–2.25 Å, 1 to 2 Fe at 1.98–2.30 Å